ThE2Ge2 in I4/mmm (No. 139): E = Fe, Co, Ni and Cu (computed, from a machine-learned potential, ±0.07 eV/atom)

compound,a (Å),c (Å),volume per formula unit (Å³),E–Ge distance (Å),formation energy from the elements (eV/atom)
ThFe2Ge2,4.105,9.906,83.5,2.36,-0.541
ThCo2Ge2,4.084,9.923,82.7,2.36,-0.702
ThNi2Ge2,4.131,9.719,82.9,2.37,-0.809
ThCu2Ge2,4.132,10.128,86.5,2.43,-0.584


Crystal structures of ThGe2 (±0.5 kcal/mol)

1) Cmmm, 68.3 Å³ per formula unit, energy above the lowest 0.0 kcal/mol; a = 3.988 Å, b = 16.582 Å, c = 4.134 Å
   Th (0.500, 0.861, 0.500): 10 Ge at 3.05–3.36 Å, 7 Th at 3.99–4.61 Å
   Ge (0.500, 0.701, 0.000): 2 Ge at 2.57 Å, 6 Th at 3.05–3.36 Å
   Ge (0.000, 0.000, 0.500): 4 Ge at 2.87 Å, 4 Th at 3.05 Å
   Ge (0.000, 0.500, 0.000): 4 Ge at 2.87 Å, 4 Th at 3.10 Å

2) Cmcm, 68.6 Å³ per formula unit, energy above the lowest 0.9 kcal/mol; a = 4.133 Å, b = 16.778 Å, c = 3.959 Å
   Th (0.000, 0.392, 0.250): 10 Ge at 3.03–3.34 Å, 6 Th at 3.96–4.13 Å
   Ge (0.000, 0.049, 0.250): 2 Ge at 2.57 Å, 6 Th at 3.03–3.34 Å
   Ge (0.000, 0.249, 0.750): 4 Ge at 2.86 Å, 4 Th at 3.12–3.14 Å

3) I4_1/amd, 66.9 Å³ per formula unit, energy above the lowest 9.9 kcal/mol; a = 4.038 Å, c = 16.409 Å; origin choice 2
   Th (0.500, 0.750, 0.875): 12 Ge at 3.14–3.44 Å, 8 Th at 4.04–4.57 Å
   Ge (0.000, 0.750, 0.205): 3 Ge at 2.50–2.63 Å, 6 Th at 3.14–3.44 Å